Crystal structures (calculated, from a machine-learned potential, ±0.03 eV per atom)

### LaZr2F11
Space group Ibam (No. 72), 56 atoms in the conventional cell
Cell: a = 7.768 Å, b = 10.089 Å, c = 11.087 Å
La ×4 at 0.5000 0.5000 0.2500; neighbours 8 F at 2.41 Å
Zr ×8 at 0.1320 0.6805 0.0000; neighbours 7 F at 2.02–2.10 Å
F ×4 at 0.0000 0.5000 0.0000; neighbours 2 Zr at 2.09 Å
F ×8 at 0.3694 0.7803 0.0000; neighbours 2 Zr at 2.08–2.10 Å
F ×16 at 0.2620 0.5771 0.1278; neighbours 1 Zr at 2.03 Å, 1 La at 2.42 Å
F ×16 at 0.1023 0.8135 0.1350; neighbours 1 Zr at 2.02 Å, 1 La at 2.41 Å
Volume 217.2 Å³ per formula unit, formation energy -57.45 eV per formula unit

### Cs2ScAuBr6
Space group Fm-3m (No. 225), 40 atoms in the conventional cell
Cell: a = 10.866 Å
Cs ×8 at 0.2500 0.7500 0.7500; neighbours 12 Br at 3.84 Å
Sc ×4 at 0.5000 0.5000 0.5000; neighbours 6 Br at 2.63 Å
Au ×4 at 0.0000 0.5000 0.5000; neighbours 6 Br at 2.80 Å
Br ×24 at 0.7422 0.0000 0.0000; neighbours 1 Sc at 2.63 Å, 1 Au at 2.80 Å, 4 Cs at 3.84 Å
Volume 320.7 Å³ per formula unit, formation energy -16.07 eV per formula unit

### MgV4O6F6
Space group P1 (No. 1), 17 atoms in the conventional cell
Cell: a = 5.013 Å, b = 5.405 Å, c = 7.315 Å, α = 85.84 °, β = 89.04 °, γ = 88.12 °
Mg ×1 at 0.5029 0.9081 0.1990; neighbours 2 F at 1.94–2.10 Å, 4 O at 1.97–2.14 Å
V ×1 at 0.4774 0.4702 0.5179; neighbours 3 O at 1.60–2.30 Å, 3 F at 1.92 Å
V ×1 at 0.5014 0.4698 0.0256; neighbours 3 O at 1.70–2.15 Å, 3 F at 1.91–2.01 Å
V ×1 at 0.9545 0.9858 0.5078; neighbours 3 O at 1.69–2.26 Å, 3 F at 1.92–2.03 Å
V ×1 at 0.0101 0.0017 0.9692; neighbours 3 O at 1.69–1.98 Å, 3 F at 1.94–2.24 Å
O ×1 at 0.3106 0.2217 0.5452; neighbours 2 V at 1.60–2.26 Å
O ×1 at 0.2879 0.8166 0.9669; neighbours 2 V at 1.69–2.15 Å, 1 Mg at 2.12 Å
O ×1 at 0.4138 0.5241 0.2447; neighbours 2 V at 1.70–2.03 Å, 1 Mg at 2.14 Å
O ×1 at 0.6932 0.1798 0.0651; neighbours 2 V at 1.82–1.98 Å, 1 Mg at 1.97 Å
O ×1 at 0.6983 0.8271 0.4330; neighbours 2 V at 1.69–2.30 Å, 1 Mg at 2.00 Å
O ×1 at 0.8913 0.0183 0.7416; neighbours 2 V at 1.75–1.77 Å
F ×1 at 0.1410 0.0173 0.2588; neighbours 1 Mg at 1.94 Å, 2 V at 2.03–2.24 Å
F ×1 at 0.1961 0.3114 0.9418; neighbours 2 V at 1.91–1.94 Å
F ×1 at 0.1993 0.7117 0.5657; neighbours 2 V at 1.92 Å
F ×1 at 0.6033 0.5113 0.7621; neighbours 2 V at 1.93–1.98 Å
F ×1 at 0.8123 0.3185 0.4489; neighbours 2 V at 1.92 Å
F ×1 at 0.7943 0.7068 0.0565; neighbours 2 V at 2.01 Å, 1 Mg at 2.10 Å
Volume 197.6 Å³ per formula unit, formation energy -47.13 eV per formula unit

### Na3InHfSiP2O12
Space group Cc (No. 9), 240 atoms in the conventional cell
Cell: a = 15.574 Å, b = 8.987 Å, c = 22.116 Å, β = 90.14 °
Na ×4 at 0.5005 0.5050 0.4982; neighbours 6 O at 2.37–2.64 Å
Na ×4 at 0.8343 0.5117 0.8286; neighbours 6 O at 2.37–2.59 Å
Na ×4 at 0.6557 0.9501 0.1612; neighbours 6 O at 2.37–2.79 Å
Na ×4 at 0.5027 0.1361 0.2454; neighbours 7 O at 2.36–2.77 Å
Na ×4 at 0.8131 0.1800 0.2310; neighbours 6 O at 2.36–2.73 Å
Na ×4 at 0.8306 0.1406 0.5764; neighbours 8 O at 2.32–2.97 Å
Na ×4 at 0.6600 0.7044 0.5973; neighbours 7 O at 2.37–2.76 Å
Na ×4 at 0.8515 0.1744 0.9179; neighbours 7 O at 2.33–3.03 Å
Na ×4 at 0.6690 0.6412 0.9090; neighbours 7 O at 2.33–2.80 Å
Hf ×4 at 0.5007 0.4991 0.6479; neighbours 6 O at 2.01–2.16 Å
Hf ×4 at 0.8370 0.4946 0.9787; neighbours 6 O at 2.02–2.15 Å
Hf ×4 at 0.6666 0.9989 0.3149; neighbours 6 O at 1.97–2.15 Å
In ×4 at 0.5033 0.5037 0.3539; neighbours 6 O at 2.05–2.27 Å
In ×4 at 0.8292 0.4978 0.6832; neighbours 6 O at 2.05–2.23 Å
In ×4 at 0.6667 0.0021 0.0171; neighbours 6 O at 2.05–2.19 Å
Si ×4 at 0.6497 0.3490 0.2528; neighbours 4 O at 1.60–1.65 Å
Si ×4 at 0.8338 0.8049 0.5809; neighbours 4 O at 1.61–1.64 Å
Si ×4 at 0.8184 0.8495 0.9193; neighbours 4 O at 1.61–1.65 Å
P ×4 at 0.8527 0.8486 0.2540; neighbours 4 O at 1.52–1.55 Å
P ×4 at 0.5008 0.7939 0.2506; neighbours 4 O at 1.50–1.55 Å
P ×4 at 0.6845 0.3571 0.5781; neighbours 4 O at 1.51–1.54 Å
P ×4 at 0.9814 0.3587 0.5884; neighbours 4 O at 1.51–1.55 Å
P ×4 at 0.5172 0.8612 0.9115; neighbours 4 O at 1.50–1.54 Å
P ×4 at 0.6654 0.2987 0.9233; neighbours 4 O at 1.52–1.56 Å
O ×4 at 0.9012 0.8812 0.3122; neighbours 1 P at 1.52 Å, 1 In at 2.14 Å, 1 Na at 2.51 Å
O ×4 at 0.9921 0.2003 0.3066; neighbours 1 P at 1.50 Å, 1 In at 2.06 Å
O ×4 at 0.6069 0.4029 0.3146; neighbours 1 Si at 1.60 Å, 1 In at 2.05 Å, 1 Na at 2.33 Å
O ×4 at 0.5857 0.6206 0.6953; neighbours 1 Si at 1.64 Å, 1 Hf at 2.01 Å, 2 Na at 2.57–2.77 Å
O ×4 at 0.5076 0.3067 0.6941; neighbours 1 P at 1.55 Å, 1 Hf at 2.01 Å
O ×4 at 0.8972 0.0748 0.6995; neighbours 1 P at 1.55 Å, 1 Hf at 2.09 Å, 2 Na at 2.73–2.97 Å
O ×4 at 0.7501 0.3597 0.6297; neighbours 1 P at 1.53 Å, 1 In at 2.11 Å, 1 Na at 2.62 Å
O ×4 at 0.8182 0.6951 0.6374; neighbours 1 Si at 1.61 Å, 1 In at 2.05 Å, 2 Na at 2.36–2.62 Å
O ×4 at 0.9454 0.4106 0.6485; neighbours 1 P at 1.52 Å, 1 In at 2.12 Å, 1 Na at 2.36 Å
O ×4 at 0.9204 0.5960 0.0365; neighbours 1 P at 1.54 Å, 1 Hf at 2.03 Å, 1 Na at 2.89 Å
O ×4 at 0.8403 0.2928 0.0189; neighbours 1 Si at 1.63 Å, 1 Hf at 2.02 Å, 1 Na at 2.48 Å
O ×4 at 0.7272 0.5797 0.0206; neighbours 1 P at 1.54 Å, 1 Hf at 2.09 Å, 1 Na at 2.68 Å
O ×4 at 0.5692 0.9306 0.9613; neighbours 1 P at 1.50 Å, 1 In at 2.06 Å
O ×4 at 0.6630 0.2232 0.9847; neighbours 1 P at 1.52 Å, 1 In at 2.11 Å, 1 Na at 2.58 Å
O ×4 at 0.7745 0.9058 0.9809; neighbours 1 Si at 1.61 Å, 1 In at 2.05 Å, 2 Na at 2.32–3.03 Å
O ×4 at 0.7529 0.1081 0.3631; neighbours 1 Si at 1.65 Å, 1 Hf at 1.97 Å, 1 Na at 2.80 Å
O ×4 at 0.6657 0.8173 0.3722; neighbours 1 P at 1.54 Å, 1 Hf at 2.07 Å
O ×4 at 0.5542 0.0920 0.3496; neighbours 1 P at 1.54 Å, 1 Hf at 2.09 Å, 1 Na at 2.47 Å
O ×4 at 0.9088 0.0646 0.4157; neighbours 1 Si at 1.61 Å, 1 In at 2.08 Å, 2 Na at 2.33–2.38 Å
O ×4 at 0.5917 0.5909 0.4198; neighbours 1 P at 1.52 Å, 1 In at 2.15 Å, 2 Na at 2.37–2.42 Å
O ×4 at 0.5161 0.3084 0.4183; neighbours 1 P at 1.53 Å, 1 In at 2.27 Å, 3 Na at 2.43–2.57 Å
O ×4 at 0.6059 0.4576 0.5900; neighbours 1 P at 1.54 Å, 1 Hf at 2.12 Å, 2 Na at 2.38–2.64 Å
O ×4 at 0.9190 0.9099 0.5856; neighbours 1 Si at 1.63 Å, 1 Hf at 2.04 Å, 2 Na at 2.47–2.50 Å
O ×4 at 0.9833 0.1860 0.5876; neighbours 1 P at 1.55 Å, 1 Hf at 2.16 Å, 3 Na at 2.43–2.76 Å
O ×4 at 0.7444 0.5825 0.7467; neighbours 1 Si at 1.60 Å, 1 In at 2.07 Å, 2 Na at 2.37–2.41 Å
O ×4 at 0.9213 0.6071 0.7465; neighbours 1 P at 1.53 Å, 1 In at 2.23 Å, 3 Na at 2.43–2.57 Å
O ×4 at 0.8504 0.3194 0.7472; neighbours 1 P at 1.52 Å, 1 In at 2.16 Å, 2 Na at 2.41–2.51 Å
O ×4 at 0.9232 0.4159 0.9136; neighbours 1 P at 1.54 Å, 1 Hf at 2.10 Å, 2 Na at 2.44–2.49 Å
O ×4 at 0.7504 0.3880 0.9165; neighbours 1 P at 1.56 Å, 1 Hf at 2.15 Å, 3 Na at 2.48–2.61 Å
O ×4 at 0.8236 0.6686 0.9188; neighbours 1 Si at 1.63 Å, 1 Hf at 2.06 Å, 2 Na at 2.43–2.45 Å
O ×4 at 0.5722 0.0829 0.0823; neighbours 1 P at 1.51 Å, 1 In at 2.19 Å, 2 Na at 2.37–2.48 Å
O ×4 at 0.7510 0.0834 0.0850; neighbours 1 Si at 1.64 Å, 1 In at 2.12 Å, 3 Na at 2.37–2.55 Å
O ×4 at 0.6558 0.8028 0.0717; neighbours 1 P at 1.51 Å, 1 In at 2.17 Å, 2 Na at 2.38–2.77 Å
O ×4 at 0.7619 0.9164 0.2558; neighbours 1 P at 1.54 Å, 1 Hf at 2.11 Å, 2 Na at 2.56–2.68 Å
O ×4 at 0.5815 0.8925 0.2514; neighbours 1 P at 1.54 Å, 1 Hf at 2.15 Å, 2 Na at 2.37–2.51 Å
O ×4 at 0.6598 0.1657 0.2520; neighbours 1 Si at 1.65 Å, 1 Hf at 2.05 Å, 3 Na at 2.44–2.79 Å
Volume 258.0 Å³ per formula unit, formation energy -55.31 eV per formula unit

### MnZrO3
Space group R3c (No. 161), 30 atoms in the conventional cell
Cell: a = 5.392 Å, c = 14.368 Å
Zr ×6 at 0.3333 0.6667 0.4631; neighbours 6 O at 2.04–2.17 Å
Mn ×6 at 0.0000 0.0000 0.5127; neighbours 6 O at 2.11–2.32 Å
O ×18 at 0.0218 0.6438 0.5635; neighbours 2 Zr at 2.04–2.17 Å, 2 Mn at 2.11–2.32 Å
Volume 60.3 Å³ per formula unit, formation energy -15.34 eV per formula unit

### BaEr2O4
Space group Pnma (No. 62), 28 atoms in the conventional cell
Cell: a = 10.337 Å, b = 3.419 Å, c = 12.020 Å
Ba ×4 at 0.7467 0.2500 0.8506; neighbours 8 O at 2.70–2.91 Å
Er ×4 at 0.5780 0.2500 0.1084; neighbours 6 O at 2.24–2.32 Å
Er ×4 at 0.0732 0.2500 0.8892; neighbours 6 O at 2.23–2.31 Å
O ×4 at 0.7905 0.2500 0.1579; neighbours 3 Er at 2.28 Å, 2 Ba at 2.90 Å
O ×4 at 0.8848 0.2500 0.4821; neighbours 3 Er at 2.27–2.32 Å, 2 Ba at 2.70 Å
O ×4 at 0.9815 0.2500 0.7172; neighbours 3 Er at 2.24–2.27 Å, 2 Ba at 2.86–2.91 Å
O ×4 at 0.5704 0.2500 0.4257; neighbours 3 Er at 2.23–2.31 Å, 2 Ba at 2.70 Å
Volume 106.2 Å³ per formula unit, formation energy -25.72 eV per formula unit

### LiMn3CrO8
Space group C2/m (No. 12), 26 atoms in the conventional cell
Cell: a = 9.910 Å, b = 5.704 Å, c = 5.836 Å, β = 124.28 °
Li ×2 at 0.0000 0.0000 0.5000; neighbours 6 O at 2.17 Å
Mn ×2 at 0.5000 0.0000 0.0000; neighbours 6 O at 1.91–1.94 Å
Mn ×4 at 0.7500 0.7500 0.0000; neighbours 6 O at 1.89–1.92 Å
Cr ×2 at 0.5000 0.5000 0.0000; neighbours 6 O at 1.95 Å
O ×8 at 0.9813 0.7457 0.2040; neighbours 2 Mn at 1.90–1.91 Å, 1 Cr at 1.95 Å, 1 Li at 2.18 Å
O ×4 at 0.7634 0.5000 0.7937; neighbours 3 Mn at 1.92–1.94 Å, 1 Li at 2.17 Å
O ×4 at 0.7629 0.0000 0.8012; neighbours 2 Mn at 1.89 Å, 1 Cr at 1.95 Å
Volume 136.3 Å³ per formula unit, formation energy -25.53 eV per formula unit

### RbCoF3
Space group P6_3/mmc (No. 194), 30 atoms in the conventional cell
Cell: a = 5.876 Å, c = 14.413 Å
Rb ×2 at 0.0000 0.0000 0.2500; neighbours 12 F at 2.94–2.98 Å
Rb ×4 at 0.3333 0.6667 0.4047; neighbours 12 F at 2.91–3.05 Å
Co ×4 at 0.6667 0.3333 0.1545; neighbours 6 F at 2.02–2.06 Å
Co ×2 at 0.0000 0.0000 0.5000; neighbours 6 F at 2.04 Å
F ×6 at 0.5165 0.4835 0.2500; neighbours 2 Co at 2.06 Å, 4 Rb at 2.91–2.94 Å
F ×12 at 0.1657 0.8343 0.9202; neighbours 2 Co at 2.02–2.04 Å, 4 Rb at 2.95–3.05 Å
Volume 71.8 Å³ per formula unit, formation energy -13.26 eV per formula unit